## Relaxed crystal structures (calculated, from a machine-learned potential, ±0.05 eV/atom)

MoP2O7
Space group P1 (No. 1), 40 atoms in the conventional cell
Cell: a = 8.052 Å, b = 8.071 Å, c = 8.100 Å, α = 90.12 °, β = 90.96 °, γ = 90.19 °
Mo ×1; neighbours 6 O at 1.94–2.08 Å
Mo ×1; neighbours 6 O at 1.95–2.08 Å
Mo ×1; neighbours 6 O at 1.96–2.07 Å
Mo ×1; neighbours 6 O at 1.94–2.04 Å
P ×1; neighbours 4 O at 1.50–1.57 Å
P ×1; neighbours 4 O at 1.50–1.58 Å
P ×1; neighbours 4 O at 1.49–1.58 Å
P ×1; neighbours 4 O at 1.50–1.56 Å
P ×1; neighbours 4 O at 1.50–1.58 Å
P ×1; neighbours 4 O at 1.49–1.57 Å
P ×1; neighbours 4 O at 1.50–1.58 Å
P ×1; neighbours 4 O at 1.50–1.58 Å
O ×1; neighbours 2 P at 1.57 Å
O ×1; neighbours 2 P at 1.57 Å
O ×1; neighbours 2 P at 1.58 Å
O ×1; neighbours 2 P at 1.56–1.58 Å
O ×1; neighbours 1 P at 1.50 Å, 1 Mo at 2.00 Å
O ×1; neighbours 1 P at 1.50 Å, 1 Mo at 1.96 Å
O ×1; neighbours 1 P at 1.50 Å, 1 Mo at 2.08 Å
O ×1; neighbours 1 P at 1.50 Å, 1 Mo at 1.99 Å
O ×1; neighbours 1 P at 1.51 Å, 1 Mo at 1.99 Å
O ×1; neighbours 1 P at 1.52 Å, 1 Mo at 1.94 Å
O ×1; neighbours 1 P at 1.50 Å, 1 Mo at 2.08 Å
O ×1; neighbours 1 P at 1.50 Å, 1 Mo at 2.04 Å
O ×1; neighbours 1 P at 1.52 Å, 1 Mo at 1.96 Å
O ×1; neighbours 1 P at 1.49 Å, 1 Mo at 2.07 Å
O ×1; neighbours 1 P at 1.51 Å, 1 Mo at 1.99 Å
O ×1; neighbours 1 P at 1.52 Å, 1 Mo at 1.95 Å
O ×1; neighbours 1 P at 1.51 Å, 1 Mo at 1.96 Å
O ×1; neighbours 1 P at 1.52 Å, 1 Mo at 1.94 Å
O ×1; neighbours 1 P at 1.51 Å, 1 Mo at 2.06 Å
O ×1; neighbours 1 P at 1.50 Å, 1 Mo at 1.97 Å
O ×1; neighbours 1 P at 1.50 Å, 1 Mo at 1.97 Å
O ×1; neighbours 1 P at 1.50 Å, 1 Mo at 1.99 Å
O ×1; neighbours 1 P at 1.50 Å, 1 Mo at 2.06 Å
O ×1; neighbours 1 P at 1.49 Å, 1 Mo at 2.03 Å
O ×1; neighbours 1 P at 1.52 Å, 1 Mo at 1.97 Å
O ×1; neighbours 1 P at 1.50 Å, 1 Mo at 2.05 Å
O ×1; neighbours 1 P at 1.51 Å, 1 Mo at 1.97 Å
O ×1; neighbours 1 P at 1.53 Å, 1 Mo at 1.95 Å
Volume 131.6 Å³ per formula unit, formation energy -2.251 eV/atom

Ni2C11P4S2O3F24
Space group Pbcn (No. 60), 184 atoms in the conventional cell
Cell: a = 10.224 Å, b = 14.027 Å, c = 18.332 Å
Ni ×8; neighbours 2 C at 1.81–1.92 Å, 2 P at 2.14–2.16 Å, 1 Ni at 2.54 Å
P ×8; neighbours 2 C at 1.89 Å, 1 S at 2.11 Å, 1 Ni at 2.16 Å
P ×8; neighbours 2 C at 1.89 Å, 1 S at 2.10 Å, 1 Ni at 2.14 Å
C ×8; neighbours 3 F at 1.33 Å, 1 P at 1.89 Å
C ×4; neighbours 1 O at 1.16 Å, 2 Ni at 1.92 Å
C ×8; neighbours 3 F at 1.33 Å, 1 P at 1.89 Å
C ×8; neighbours 3 F at 1.33 Å, 1 P at 1.90 Å
C ×8; neighbours 1 O at 1.13 Å, 1 Ni at 1.81 Å
C ×8; neighbours 3 F at 1.33 Å, 1 P at 1.89 Å
S ×8; neighbours 2 P at 2.10 Å
O ×8; neighbours 1 C at 1.13 Å
O ×4; neighbours 1 C at 1.16 Å
F ×8; neighbours 1 C at 1.33 Å
F ×8; neighbours 1 C at 1.33 Å
F ×8; neighbours 1 C at 1.33 Å
F ×8; neighbours 1 C at 1.33 Å
F ×8; neighbours 1 C at 1.33 Å
F ×8; neighbours 1 C at 1.33 Å
F ×8; neighbours 1 C at 1.33 Å
F ×8; neighbours 1 C at 1.33 Å
F ×8; neighbours 1 C at 1.33 Å
F ×8; neighbours 1 C at 1.33 Å
F ×8; neighbours 1 C at 1.33 Å
F ×8; neighbours 1 C at 1.33 Å
Volume 657.2 Å³ per formula unit, formation energy -1.319 eV/atom

SrDyV4O12
Space group P1 (No. 1), 18 atoms in the conventional cell
Cell: a = 5.358 Å, b = 5.460 Å, c = 7.340 Å, α = 89.62 °, β = 90.00 °, γ = 87.93 °
Sr ×1; neighbours 12 O at 2.51–3.21 Å
Dy ×1; neighbours 11 O at 2.19–3.10 Å
V ×1; neighbours 6 O at 1.67–2.24 Å
V ×1; neighbours 6 O at 1.69–2.28 Å
V ×1; neighbours 6 O at 1.67–2.18 Å
V ×1; neighbours 6 O at 1.67–2.34 Å
O ×1; neighbours 2 V at 1.67–2.34 Å, 1 Sr at 2.53 Å, 1 Dy at 2.87 Å
O ×1; neighbours 2 V at 1.67–2.24 Å, 1 Sr at 2.51 Å, 1 Dy at 2.94 Å
O ×1; neighbours 2 V at 1.67–2.28 Å, 1 Sr at 2.58 Å, 1 Dy at 2.58 Å
O ×1; neighbours 2 V at 1.69–2.18 Å, 1 Dy at 2.56 Å, 1 Sr at 2.58 Å
O ×1; neighbours 2 V at 1.70–2.24 Å, 1 Dy at 2.54 Å, 1 Sr at 2.89 Å
O ×1; neighbours 2 V at 1.71–2.13 Å, 1 Dy at 2.43 Å, 1 Sr at 3.21 Å
O ×1; neighbours 2 V at 1.77–2.03 Å, 1 Dy at 2.48 Å, 1 Sr at 2.91 Å
O ×1; neighbours 2 V at 1.91–1.95 Å, 1 Dy at 2.40 Å, 1 Sr at 2.73 Å
O ×1; neighbours 2 V at 1.75–2.02 Å, 2 Dy at 2.27–3.10 Å
O ×1; neighbours 2 V at 1.73–2.02 Å, 2 Sr at 2.53–2.94 Å
O ×1; neighbours 2 V at 1.89 Å, 1 Dy at 2.19 Å
O ×1; neighbours 2 V at 1.76–2.01 Å, 2 Sr at 2.52–2.84 Å
Volume 214.6 Å³ per formula unit, formation energy -2.688 eV/atom

Mg14MoCu
Space group P-6m2 (No. 187), 16 atoms in the conventional cell
Cell: a = 6.209 Å, c = 9.840 Å
Mg ×3; neighbours 10 Mg at 3.05–3.11 Å, 2 Cu at 3.10 Å
Mg ×3; neighbours 10 Mg at 3.05–3.13 Å, 2 Mo at 3.10 Å
Mg ×6; neighbours 10 Mg at 2.95–3.26 Å, 1 Mo at 2.99 Å, 1 Cu at 2.99 Å
Mg ×2; neighbours 12 Mg at 3.05–3.11 Å
Cu ×1; neighbours 12 Mg at 2.99–3.10 Å
Mo ×1; neighbours 12 Mg at 2.99–3.10 Å
Volume 328.5 Å³ per formula unit, formation energy 0.122 eV/atom

* * *

### Cs2KMnF6
Space group I4/mmm (No. 139), 20 atoms in the conventional cell
Cell: a = 6.246 Å, c = 9.236 Å
Cs ×4 at 0.5000 0.0000 0.7500; neighbours 12 F at 3.13–3.21 Å
K ×2 at 0.0000 0.0000 0.5000; neighbours 6 F at 2.54 Å
Mn ×2 at 0.5000 0.5000 0.5000; neighbours 6 F at 1.87–2.08 Å
F ×4 at 0.0000 0.0000 0.7749; neighbours 1 Mn at 2.08 Å, 1 K at 2.54 Å, 4 Cs at 3.13 Å
F ×8 at 0.7889 0.7889 0.0000; neighbours 1 Mn at 1.87 Å, 1 K at 2.55 Å, 4 Cs at 3.21 Å
Volume 180.2 Å³ per formula unit, formation energy -3.015 eV/atom
Same arrangement of atoms: Rb2AgPdF6, Cs2TlPdF6, Cs2KRuF6, Rb2NaMnF6

### ZrSiO2
Space group P1 (No. 1), 16 atoms in the conventional cell
Cell: a = 5.817 Å, b = 6.215 Å, c = 7.008 Å, α = 107.21 °, β = 90.63 °, γ = 114.60 °
Zr ×1 at 0.7223 0.0478 0.3786; neighbours 7 O at 2.05–2.49 Å
Zr ×1 at 0.0931 0.3578 0.9231; neighbours 3 O at 1.96–2.23 Å
Zr ×1 at 0.2578 0.0932 0.4360; neighbours 5 O at 2.09–2.23 Å
Zr ×1 at 0.6976 0.5063 0.3033; neighbours 7 O at 2.04–2.33 Å
Si ×1 at 0.6751 0.8913 0.8025; neighbours 1 O at 1.71 Å, 2 Si at 2.42 Å
Si ×1 at 0.2279 0.5150 0.3694; neighbours 3 O at 1.67–1.73 Å
Si ×1 at 0.3123 0.9652 0.9096; neighbours 1 O at 1.77 Å, 2 Si at 2.42–2.54 Å
Si ×1 at 0.8627 0.6736 0.9386; neighbours 1 O at 1.78 Å, 2 Si at 2.43–2.54 Å
O ×1 at 0.4003 0.6118 0.1883; neighbours 1 Si at 1.72 Å, 3 Zr at 2.23–2.49 Å
O ×1 at 0.9415 0.3159 0.2076; neighbours 1 Si at 1.73 Å, 3 Zr at 2.19–2.30 Å
O ×1 at 0.1157 0.7221 0.4752; neighbours 1 Si at 1.67 Å, 2 Zr at 2.21–2.33 Å
O ×1 at 0.0414 0.2307 0.6274; neighbours 3 Zr at 1.96–2.19 Å
O ×1 at 0.9119 0.8357 0.2025; neighbours 1 Si at 1.78 Å, 3 Zr at 2.18–2.23 Å
O ×1 at 0.6437 0.7920 0.5439; neighbours 1 Si at 1.71 Å, 2 Zr at 2.14–2.19 Å
O ×1 at 0.4457 0.0944 0.1683; neighbours 1 Si at 1.77 Å, 3 Zr at 2.18–2.33 Å
O ×1 at 0.6510 0.3473 0.5255; neighbours 3 Zr at 2.04–2.12 Å
Volume 54.4 Å³ per formula unit, formation energy -2.258 eV/atom

### Sm2Co3Ga9
Space group Cmcm (No. 63), 56 atoms in the conventional cell
Cell: a = 12.699 Å, b = 7.382 Å, c = 9.439 Å
Sm ×8 at 0.3353 0.3332 0.2500; neighbours 11 Ga at 2.98–3.04 Å, 6 Co at 3.38–3.41 Å, 3 Sm at 4.18–4.28 Å
Ga ×8 at 0.1059 0.4424 0.2500; neighbours 2 Co at 2.54 Å, 6 Ga at 2.69–2.80 Å, 2 Sm at 2.98–3.02 Å
Ga ×4 at 0.5000 0.3766 0.7500; neighbours 2 Co at 2.53 Å, 6 Ga at 2.71 Å, 2 Sm at 2.99 Å
Ga ×8 at 0.5000 0.8347 0.9433; neighbours 3 Co at 2.53–2.55 Å, 5 Ga at 2.66–2.80 Å, 2 Sm at 3.04 Å
Ga ×16 at 0.3338 0.3319 0.9294; neighbours 3 Co at 2.50–2.54 Å, 5 Ga at 2.72–2.82 Å, 3 Sm at 2.99–3.03 Å
Co ×4 at 0.5000 0.5000 0.0000; neighbours 8 Ga at 2.53 Å, 4 Sm at 3.38 Å
Co ×8 at 0.1708 0.5000 0.0000; neighbours 8 Ga at 2.50–2.55 Å, 4 Sm at 3.38–3.41 Å
Volume 221.2 Å³ per formula unit, formation energy -0.558 eV/atom